# Relaxed crystal structures (computed, ±0.05 eV per atom)

CdIn2Bi
Space group P-1 (No. 2), 4 atoms in the conventional cell
Cell: a = 4.469 Å, b = 4.578 Å, c = 6.062 Å, α = 68.34 °, β = 68.72 °, γ = 89.99 °
Cd ×1 at 0.0000 0.0000 0.0000
In ×2 at 0.2530 0.7511 0.4969
Bi ×1 at 0.5000 0.5000 0.0000
Volume 106.1 Å³ per formula unit, formation energy 0.16 eV per formula unit

---

K3RhH8C4Cl2O12
Space group C2/m (No. 12), 60 atoms in the conventional cell
Cell: a = 11.520 Å, b = 11.660 Å, c = 6.173 Å, β = 116.64 °
K ×2 at 0.5000 0.0000 0.0000
K ×4 at 0.5000 0.2684 0.5000
H ×8 at 0.2873 0.1575 0.9707
H ×8 at 0.3694 0.7557 0.9139
Rh ×2 at 0.5000 0.5000 0.0000
C ×8 at 0.2308 0.9336 0.3926
Cl ×4 at 0.1354 0.0000 0.8092
O ×8 at 0.6277 0.1924 0.9608
O ×8 at 0.3274 0.1183 0.5320
O ×8 at 0.1230 0.8863 0.2404
Volume 370.5 Å³ per formula unit, formation energy -41.01 eV per formula unit

---

HfTaCN
Space group R3m (No. 160), 12 atoms in the conventional cell
Cell: a = 3.172 Å, c = 15.627 Å
Hf ×3 at 0.3333 0.6667 0.4140
Ta ×3 at 0.6667 0.3333 0.5866
C ×3 at 0.3333 0.6667 0.6642
N ×3 at 0.0000 0.0000 0.5018
Volume 45.4 Å³ per formula unit, formation energy -4.94 eV per formula unit

---

Mn2Hg5
Space group P4/mbm (No. 127), 14 atoms in the conventional cell
Cell: a = 9.732 Å, c = 2.981 Å
Mn ×4 at 0.8182 0.3182 0.5000
Hg ×8 at 0.4385 0.7035 0.0000
Hg ×2 at 0.5000 0.0000 0.0000
Volume 141.2 Å³ per formula unit, formation energy -0.20 eV per formula unit